Crystal structures (calculated, ±1.2 kcal/mol per atom)

### LiSr4Sm2Ta2O12
Space group P1 (No. 1), 21 atoms in the conventional cell
Cell: a = 5.955 Å, b = 6.012 Å, c = 8.413 Å, α = 89.26 °, β = 89.29 °, γ = 88.74 °
Sr ×1 at 0.0311 0.5216 0.2236; neighbours 9 O at 2.47–3.37 Å
Sr ×1 at 0.0158 0.4880 0.7454; neighbours 8 O at 2.43–3.06 Å
Sr ×1 at 0.4875 0.8995 0.2050; neighbours 6 O at 2.42–2.62 Å
Sr ×1 at 0.4979 0.9650 0.7317; neighbours 7 O at 2.53–3.34 Å
Li ×1 at 0.6498 0.2863 0.2760; neighbours 3 O at 1.77–1.80 Å
Sm ×1 at 0.9974 0.0145 0.4939; neighbours 6 O at 2.27–2.50 Å
Sm ×1 at 0.5064 0.4679 0.9796; neighbours 6 O at 2.29–2.52 Å
Ta ×1 at 0.9933 0.9985 0.9978; neighbours 6 O at 1.98–2.09 Å
Ta ×1 at 0.5034 0.5225 0.5109; neighbours 6 O at 1.91–2.08 Å
O ×1 at 0.0848 0.9548 0.2347; neighbours 1 Ta at 2.09 Å, 1 Sm at 2.27 Å, 2 Sr at 2.42–2.63 Å
O ×1 at 0.9078 0.0439 0.7724; neighbours 1 Ta at 1.98 Å, 1 Sm at 2.41 Å, 2 Sr at 2.53–2.77 Å
O ×1 at 0.4381 0.5053 0.2748; neighbours 1 Li at 1.80 Å, 1 Ta at 2.03 Å, 2 Sr at 2.46 Å, 1 Sm at 2.52 Å
O ×1 at 0.6125 0.5467 0.7228; neighbours 1 Ta at 1.91 Å, 1 Sm at 2.29 Å, 2 Sr at 2.43–2.59 Å
O ×1 at 0.7370 0.1833 0.0883; neighbours 1 Li at 1.77 Å, 1 Ta at 2.02 Å, 1 Sm at 2.35 Å, 2 Sr at 2.47–2.96 Å
O ×1 at 0.2570 0.8010 0.9528; neighbours 1 Ta at 1.98 Å, 1 Sm at 2.48 Å, 4 Sr at 2.54–3.12 Å
O ×1 at 0.6753 0.8125 0.4618; neighbours 1 Ta at 2.08 Å, 1 Sm at 2.31 Å, 3 Sr at 2.49–3.37 Å
O ×1 at 0.3121 0.2649 0.5597; neighbours 1 Ta at 1.98 Å, 1 Sm at 2.50 Å, 2 Sr at 2.54–2.69 Å
O ×1 at 0.7994 0.7349 0.0257; neighbours 1 Ta at 1.99 Å, 1 Sm at 2.43 Å, 4 Sr at 2.50–3.34 Å
O ×1 at 0.1682 0.2746 0.9829; neighbours 1 Ta at 1.98 Å, 1 Sm at 2.35 Å, 2 Sr at 2.53–2.64 Å
O ×1 at 0.7921 0.3459 0.4548; neighbours 1 Li at 1.78 Å, 1 Ta at 2.05 Å, 1 Sm at 2.34 Å, 2 Sr at 2.62–2.94 Å
O ×1 at 0.2412 0.7226 0.5555; neighbours 1 Ta at 1.99 Å, 1 Sm at 2.31 Å, 3 Sr at 2.51–3.33 Å
Volume 301.1 Å³ per formula unit, formation energy -1550 kcal/mol

### V2OF5
Space group P1 (No. 1), 24 atoms in the conventional cell
Cell: a = 5.096 Å, b = 5.286 Å, c = 11.477 Å, α = 99.68 °, β = 102.57 °, γ = 90.12 °
V ×1 at 0.1622 0.1639 0.3341; neighbours 5 F at 1.90–1.94 Å, 1 O at 2.00 Å
V ×1 at 0.3204 0.3106 0.6715; neighbours 1 O at 1.62 Å, 5 F at 1.92–2.01 Å
V ×1 at 0.5214 0.4759 0.0041; neighbours 1 O at 1.63 Å, 5 F at 1.93–2.02 Å
V ×1 at 0.6495 0.6406 0.3362; neighbours 1 O at 1.62 Å, 5 F at 1.93–2.01 Å
V ×1 at 0.0052 0.9966 0.9995; neighbours 5 F at 1.89–1.94 Å, 1 O at 2.02 Å
V ×1 at 0.8311 0.8302 0.6655; neighbours 5 F at 1.89–1.94 Å, 1 O at 2.01 Å
O ×1 at 0.1574 0.0673 0.6959; neighbours 2 V at 1.62–2.01 Å
O ×1 at 0.7079 0.2332 0.0292; neighbours 2 V at 1.63–2.02 Å
O ×1 at 0.4869 0.3982 0.3613; neighbours 2 V at 1.62–2.00 Å
F ×1 at 0.8142 0.9179 0.8328; neighbours 2 V at 1.92 Å
F ×1 at 0.6232 0.1210 0.6318; neighbours 2 V at 1.91–1.94 Å
F ×1 at 0.5085 0.6093 0.6315; neighbours 2 V at 1.94–2.01 Å
F ×1 at 0.5273 0.4277 0.8332; neighbours 2 V at 1.92–1.94 Å
F ×1 at 0.1445 0.2611 0.4997; neighbours 2 V at 1.91–1.95 Å
F ×1 at 0.8226 0.7199 0.0372; neighbours 2 V at 1.89–1.93 Å
F ×1 at 0.9508 0.4511 0.2954; neighbours 2 V at 1.92 Å
F ×1 at 0.2940 0.7770 0.9659; neighbours 2 V at 1.94–2.02 Å
F ×1 at 0.1790 0.2867 0.9644; neighbours 2 V at 1.91–1.94 Å
F ×1 at 0.8405 0.9429 0.3015; neighbours 2 V at 1.94–2.01 Å
F ×1 at 0.0512 0.5542 0.7040; neighbours 2 V at 1.89–1.94 Å
F ×1 at 0.8581 0.7497 0.4999; neighbours 2 V at 1.91–1.94 Å
F ×1 at 0.4739 0.5950 0.1660; neighbours 2 V at 1.93 Å
F ×1 at 0.3833 0.8869 0.3720; neighbours 2 V at 1.90–1.94 Å
F ×1 at 0.1867 0.0830 0.1670; neighbours 2 V at 1.92 Å
Volume 99.1 Å³ per formula unit, formation energy -556 kcal/mol

### KF
Space group Fm-3m (No. 225), 8 atoms in the conventional cell
Cell: a = 5.290 Å
K ×4 at 0.0000 0.5000 0.0000; neighbours 6 F at 2.64 Å
F ×4 at 0.0000 0.0000 0.0000; neighbours 6 K at 2.64 Å
Volume 37.0 Å³ per formula unit, formation energy -136 kcal/mol

### MgCo3CrO8
Space group R-3m (No. 166), 39 atoms in the conventional cell
Cell: a = 5.686 Å, c = 13.662 Å
Mg ×3 at 0.0000 0.0000 0.0000; neighbours 6 O at 2.05 Å
Cr ×3 at 0.3333 0.6667 0.1667; neighbours 6 O at 1.95 Å
Co ×9 at 0.1667 0.8333 0.3333; neighbours 6 O at 1.88–1.89 Å
O ×6 at 0.3333 0.6667 0.3998; neighbours 3 Co at 1.88 Å
O ×18 at 0.4870 0.9740 0.2570; neighbours 2 Co at 1.89 Å, 1 Cr at 1.95 Å, 1 Mg at 2.05 Å
Volume 127.5 Å³ per formula unit, formation energy -486 kcal/mol

### ScV9N9
Space group P-1 (No. 2), 19 atoms in the conventional cell
Cell: a = 5.027 Å, b = 5.827 Å, c = 6.510 Å, α = 76.87 °, β = 75.05 °, γ = 73.29 °
Sc ×1 at 0.5000 0.0000 0.0000; neighbours 6 N at 2.12 Å
V ×2 at 0.9078 0.5917 0.2203; neighbours 5 N at 1.99–2.16 Å, 5 V at 2.70–2.83 Å
V ×2 at 0.1007 0.8903 0.7871; neighbours 6 N at 1.98–2.13 Å, 4 V at 2.81–2.86 Å
V ×2 at 0.2781 0.2164 0.4096; neighbours 5 N at 1.98–2.17 Å, 6 V at 2.70–2.86 Å
V ×2 at 0.2806 0.6853 0.4078; neighbours 5 N at 2.02–2.16 Å, 5 V at 2.70–2.81 Å
V ×1 at 0.5000 0.5000 0.0000; neighbours 6 N at 2.04–2.10 Å
N ×2 at 0.8096 0.6879 0.9027; neighbours 5 V at 2.00–2.16 Å, 1 Sc at 2.13 Å
N ×2 at 0.1846 0.7981 0.1047; neighbours 5 V at 1.99–2.13 Å, 1 Sc at 2.12 Å
N ×1 at 0.0000 0.0000 0.5000; neighbours 6 V at 1.98–2.07 Å
N ×2 at 0.4043 0.1029 0.6872; neighbours 5 V at 1.98–2.17 Å, 1 Sc at 2.13 Å
N ×2 at 0.5919 0.4032 0.3032; neighbours 6 V at 2.02–2.08 Å
Volume 174.0 Å³ per formula unit, formation energy -505 kcal/mol

### Na4MgNi2O6
Space group Cm (No. 8), 26 atoms in the conventional cell
Cell: a = 5.218 Å, b = 9.954 Å, c = 6.116 Å, β = 100.64 °
Na ×4 at 0.9700 0.1818 0.4562; neighbours 5 O at 2.24–2.56 Å
Na ×2 at 0.1074 0.5000 0.6306; neighbours 4 O at 2.12–2.21 Å
Na ×2 at 0.4117 0.5000 0.9977; neighbours 7 O at 2.30–2.82 Å
Mg ×2 at 0.3870 0.0000 0.1926; neighbours 4 O at 1.87–1.98 Å
Ni ×4 at 0.4819 0.1958 0.9652; neighbours 5 O at 1.84–2.09 Å
O ×2 at 0.3643 0.0000 0.8735; neighbours 1 Mg at 1.93 Å, 2 Ni at 2.09 Å, 3 Na at 2.12–2.82 Å
O ×4 at 0.7324 0.3176 0.1616; neighbours 2 Ni at 1.93–2.01 Å, 1 Mg at 1.98 Å, 3 Na at 2.41–2.55 Å
O ×4 at 0.7220 0.1988 0.7795; neighbours 2 Ni at 1.84–1.91 Å, 4 Na at 2.21–2.56 Å
O ×2 at 0.7420 0.0000 0.3185; neighbours 1 Mg at 1.87 Å, 4 Na at 2.15–2.30 Å
Volume 156.1 Å³ per formula unit, formation energy -425 kcal/mol

### Bi6O5F8
Space group P1 (No. 1), 19 atoms in the conventional cell
Cell: a = 4.011 Å, b = 5.836 Å, c = 12.010 Å, α = 87.91 °, β = 89.91 °, γ = 89.49 °
Bi ×1 at 0.7669 0.8013 0.0903; neighbours 4 O at 2.16–2.33 Å, 1 F at 2.81 Å
Bi ×1 at 0.7757 0.7396 0.7461; neighbours 6 F at 2.19–2.60 Å, 2 O at 2.33–2.82 Å
Bi ×1 at 0.7176 0.7741 0.4148; neighbours 3 F at 2.17–2.61 Å, 4 O at 2.17–2.76 Å
Bi ×1 at 0.1901 0.2015 0.5588; neighbours 3 O at 2.19–2.82 Å, 4 F at 2.23–2.52 Å
Bi ×1 at 0.2732 0.2138 0.9280; neighbours 5 F at 2.23–2.81 Å, 3 O at 2.26–2.35 Å
Bi ×1 at 0.2705 0.2104 0.2462; neighbours 4 O at 2.18–2.35 Å, 2 F at 2.60 Å
O ×1 at 0.3047 0.0165 0.4041; neighbours 4 Bi at 2.17–2.76 Å
O ×1 at 0.2749 0.9907 0.0857; neighbours 4 Bi at 2.25–2.35 Å
O ×1 at 0.7733 0.0061 0.9371; neighbours 4 Bi at 2.16–2.82 Å
O ×1 at 0.7753 0.0389 0.2298; neighbours 4 Bi at 2.21–2.67 Å
O ×1 at 0.7907 0.9494 0.5772; neighbours 4 Bi at 2.19–2.82 Å
F ×1 at 0.2629 0.0148 0.7495; neighbours 4 Bi at 2.48–2.60 Å
F ×1 at 0.7823 0.4271 0.6507; neighbours 2 Bi at 2.19–2.39 Å
F ×1 at 0.3203 0.6132 0.5112; neighbours 2 Bi at 2.17–2.51 Å
F ×1 at 0.2739 0.5681 0.7631; neighbours 3 Bi at 2.23–2.81 Å
F ×1 at 0.2775 0.4651 0.0635; neighbours 2 Bi at 2.23–2.61 Å
F ×1 at 0.7735 0.4893 0.9046; neighbours 3 Bi at 2.36–2.59 Å
F ×1 at 0.8488 0.3355 0.4246; neighbours 2 Bi at 2.23–2.61 Å
F ×1 at 0.3773 0.6447 0.2715; neighbours 3 Bi at 2.35–2.81 Å
Volume 281.0 Å³ per formula unit, formation energy -822 kcal/mol

### In2As2Cl2O5
Space group P-1 (No. 2), 22 atoms in the conventional cell
Cell: a = 6.683 Å, b = 7.425 Å, c = 8.916 Å, α = 108.42 °, β = 105.21 °, γ = 102.07 °
In ×2 at 0.4018 0.6965 0.5246; neighbours 5 O at 2.10–2.23 Å, 1 Cl at 2.46 Å
In ×2 at 0.8510 0.7738 0.3372; neighbours 4 O at 2.12–2.21 Å, 2 Cl at 2.42–2.64 Å
As ×2 at 0.8930 0.8457 0.7556; neighbours 3 O at 1.75–1.90 Å
As ×2 at 0.7039 0.2298 0.8002; neighbours 3 O at 1.77–1.84 Å
Cl ×2 at 0.2364 0.6106 0.7197; neighbours 2 In at 2.46–2.64 Å
Cl ×2 at 0.7472 0.7086 0.0389; neighbours 1 In at 2.42 Å
O ×2 at 0.8388 0.2679 0.6585; neighbours 1 As at 1.79 Å, 2 In at 2.10–2.15 Å
O ×2 at 0.5419 0.7893 0.3494; neighbours 1 As at 1.77 Å, 2 In at 2.12–2.23 Å
O ×2 at 0.6629 0.9595 0.7313; neighbours 2 As at 1.84–1.90 Å, 1 In at 2.21 Å
O ×2 at 0.6893 0.6197 0.6155; neighbours 1 As at 1.75 Å, 2 In at 2.14 Å
O ×2 at 0.9914 0.9078 0.6064; neighbours 1 As at 1.77 Å, 2 In at 2.13–2.21 Å
Volume 191.9 Å³ per formula unit, formation energy -401 kcal/mol